Relaxed crystal structures (computed, machine-learned potential, ±5 kJ/mol per atom)

### MgSb2
Space group P2_1/m (No. 11), 6 atoms in the conventional cell
Cell: a = 3.202 Å, b = 5.754 Å, c = 8.285 Å, β = 92.57 °
Mg ×2; neighbours 6 Sb at 2.94–3.13 Å, 2 Mg at 3.20 Å
Sb ×2; neighbours 4 Mg at 2.94–3.13 Å, 3 Sb at 3.08–3.20 Å
Sb ×2; neighbours 5 Sb at 2.99–3.20 Å, 2 Mg at 3.07–3.11 Å
Volume 76.3 Å³ per formula unit, formation energy −28 kJ/mol

### Mg149Sb
Space group P-6m2 (No. 187), 150 atoms in the conventional cell
Cell: a = 15.892 Å, c = 15.559 Å
Mg ×6; neighbours 11 Mg at 3.15–3.23 Å, 1 Sb at 3.19 Å
Mg ×3; neighbours 12 Mg at 3.15–3.19 Å
Mg ×3; neighbours 12 Mg at 3.17 Å
Mg ×3; neighbours 12 Mg at 3.17–3.20 Å
Mg ×6; neighbours 12 Mg at 3.15–3.19 Å
Mg ×3; neighbours 12 Mg at 3.17–3.20 Å
Mg ×12; neighbours 12 Mg at 3.16–3.19 Å
Mg ×12; neighbours 12 Mg at 3.17 Å
Mg ×6; neighbours 12 Mg at 3.17–3.19 Å
Mg ×2; neighbours 12 Mg at 3.17 Å
Mg ×6; neighbours 12 Mg at 3.17–3.19 Å
Mg ×6; neighbours 12 Mg at 3.16–3.19 Å
Mg ×6; neighbours 11 Mg at 3.16–3.20 Å, 1 Sb at 3.19 Å
Mg ×6; neighbours 12 Mg at 3.17 Å
Mg ×2; neighbours 12 Mg at 3.16–3.18 Å
Mg ×6; neighbours 12 Mg at 3.16–3.18 Å
Mg ×6; neighbours 12 Mg at 3.17 Å
Mg ×12; neighbours 12 Mg at 3.17 Å
Mg ×6; neighbours 12 Mg at 3.17 Å
Mg ×12; neighbours 12 Mg at 3.17 Å
Mg ×3; neighbours 12 Mg at 3.17 Å
Mg ×6; neighbours 12 Mg at 3.18 Å
Mg ×3; neighbours 12 Mg at 3.17 Å
Mg ×6; neighbours 12 Mg at 3.17 Å
Mg ×1; neighbours 12 Mg at 3.18 Å
Mg ×3; neighbours 12 Mg at 3.18 Å
Mg ×3; neighbours 12 Mg at 3.18 Å
Sb ×1; neighbours 12 Mg at 3.19 Å
Volume 3403.2 Å³ per formula unit, formation energy −45 kJ/mol
Same arrangement of atoms: Mg149Ag, Mg149Pm, Mg149Tb, Mg149Pd

### Mg2Sb
Space group C2 (No. 5), 12 atoms in the conventional cell
Cell: a = 5.484 Å, b = 6.662 Å, c = 9.107 Å, β = 105.99 °
Mg ×2; neighbours 2 Sb at 2.81 Å, 6 Mg at 3.16–3.32 Å
Mg ×4; neighbours 3 Sb at 2.87–2.97 Å, 5 Mg at 3.16–3.37 Å
Mg ×2; neighbours 4 Sb at 2.84 Å, 2 Mg at 3.37 Å
Sb ×4; neighbours 6 Mg at 2.81–2.97 Å
Volume 80.0 Å³ per formula unit, formation energy −71 kJ/mol

### MgSb3
Space group Imm2 (No. 44), 8 atoms in the conventional cell
Cell: a = 3.188 Å, b = 10.598 Å, c = 6.191 Å
Mg ×2; neighbours 6 Sb at 3.03 Å, 2 Mg at 3.19 Å
Sb ×2; neighbours 4 Sb at 2.86–3.19 Å, 2 Mg at 3.03 Å
Sb ×4; neighbours 3 Sb at 2.86–3.19 Å, 2 Mg at 3.05 Å
Volume 104.6 Å³ per formula unit, formation energy −19 kJ/mol

### Mg2Sb
Space group P6_3/mmc (No. 194), 6 atoms in the conventional cell
Cell: a = 3.518 Å, c = 13.683 Å
Mg ×4; neighbours 3 Sb at 3.02 Å, 9 Mg at 3.13–3.52 Å
Sb ×2; neighbours 6 Mg at 3.02 Å
Volume 73.3 Å³ per formula unit, formation energy −11 kJ/mol

### Mg3Sb
Space group Imm2 (No. 44), 8 atoms in the conventional cell
Cell: a = 3.307 Å, b = 10.389 Å, c = 5.359 Å
Mg ×2; neighbours 4 Sb at 3.10–3.20 Å, 8 Mg at 3.13–3.31 Å
Mg ×4; neighbours 9 Mg at 3.13–3.31 Å, 3 Sb at 3.16–3.19 Å
Sb ×2; neighbours 10 Mg at 3.10–3.20 Å, 2 Sb at 3.31 Å
Volume 92.1 Å³ per formula unit, formation energy −35 kJ/mol

### Mg3Sb
Space group Fm-3m (No. 225), 16 atoms in the conventional cell
Cell: a = 7.226 Å
Mg ×4; neighbours 8 Mg at 3.13 Å
Mg ×8; neighbours 4 Sb at 3.13 Å, 4 Mg at 3.13 Å
Sb ×4; neighbours 8 Mg at 3.13 Å
Volume 94.3 Å³ per formula unit, formation energy −17 kJ/mol
Same arrangement of atoms: CdIn3, Sn3Ge

### Mg3Sb
Space group I4/mmm (No. 139), 8 atoms in the conventional cell
Cell: a = 4.340 Å, c = 9.542 Å
Mg ×2; neighbours 4 Sb at 3.07 Å, 8 Mg at 3.22 Å
Mg ×4; neighbours 8 Mg at 3.07–3.22 Å, 4 Sb at 3.22 Å
Sb ×2; neighbours 12 Mg at 3.07–3.22 Å
Volume 89.9 Å³ per formula unit, formation energy −65 kJ/mol
Same arrangement of atoms: K3Sm, NaEu3, KPm3, Be3Ni